Relaxed crystal structures (computed, machine-learned potential, ±0.7 kcal/mol per atom)

Rb12Sn2Sb6O
Space group P-3m1 (No. 164), 21 atoms in the conventional cell
Cell: a = 12.272 Å, c = 6.172 Å
Rb ×6 at 0.4552 0.5448 0.2503; neighbours 8 Rb at 3.62–5.46 Å, 6 Sb at 3.92–4.11 Å, 2 Sn at 4.00–4.05 Å
Rb ×6 at 0.1118 0.8882 0.2744; neighbours 1 O at 2.76 Å, 4 Sb at 3.61–3.80 Å, 4 Rb at 4.09–5.46 Å
Sn ×2 at 0.3333 0.6667 0.7555; neighbours 3 Sb at 2.71 Å, 6 Rb at 4.00–4.05 Å
Sb ×6 at 0.7939 0.2061 0.2398; neighbours 1 Sn at 2.71 Å, 10 Rb at 3.61–4.11 Å
O ×1 at 0.0000 0.0000 0.5000; neighbours 6 Rb at 2.76 Å
Volume 805.0 Å³ per formula unit, formation energy -290 kcal/mol

---

RbScO2
Space group P6_3/mmc (No. 194), 8 atoms in the conventional cell
Cell: a = 3.237 Å, c = 12.727 Å
Rb ×2 at 0.3333 0.6667 0.7500; neighbours 6 O at 2.82 Å
Sc ×2 at 0.0000 0.0000 0.0000; neighbours 6 O at 2.16 Å
O ×4 at 0.3333 0.6667 0.4156; neighbours 3 Sc at 2.16 Å, 3 Rb at 2.82 Å
Volume 57.7 Å³ per formula unit, formation energy -281 kcal/mol
Same arrangement of atoms: CsTlO2, CsHoO2, CsSmO2, Ca2NI